# TY3 in I4/mmm (No. 139): T = Pr, Nd, Pm, Sm, Eu, Gd, Tb and Yb (computed, ±0.05 eV per atom)

| compound | a (Å) | c (Å) | volume per formula unit (Å³) | T–Y distance (Å) | energy of formation (eV per formula unit) |
| --- | --- | --- | --- | --- | --- |
| PrY3 | 5.102 | 10.110 | 131.6 | 3.59 | 0.20 |
| NdY3 | 5.091 | 10.112 | 131.0 | 3.59 | 0.23 |
| PmY3 | 5.081 | 10.123 | 130.7 | 3.59 | 0.22 |
| SmY3 | 5.074 | 10.115 | 130.2 | 3.58 | 0.23 |
| EuY3 | 5.149 | 10.294 | 136.5 | 3.64 | 0.59 |
| GdY3 | 5.064 | 10.116 | 129.7 | 3.58 | 0.23 |
| TbY3 | 5.048 | 10.089 | 128.5 | 3.57 | 0.23 |
| YbY3 | 5.066 | 10.174 | 130.5 | 3.58 | 0.41 |